# Relaxed crystal structures (computed, ±3 kJ/mol per atom)

Li2MnSiO4
Space group Pna2_1 (No. 33), 32 atoms in the conventional cell
Cell: a = 10.921 Å, b = 4.972 Å, c = 6.267 Å
Li ×4 at 0.0950 0.7036 0.8704; neighbours 4 O at 1.90–2.03 Å
Li ×4 at 0.1735 0.1961 0.1170; neighbours 4 O at 1.94–2.06 Å
Mn ×4 at 0.0850 0.7016 0.3620; neighbours 4 O at 2.02–2.09 Å
Si ×4 at 0.1652 0.1894 0.6183; neighbours 4 O at 1.63 Å
O ×4 at 0.0994 0.3016 0.8352; neighbours 1 Si at 1.63 Å, 2 Li at 2.01 Å, 1 Mn at 2.02 Å
O ×4 at 0.0902 0.2838 0.4041; neighbours 1 Si at 1.64 Å, 2 Li at 2.03–2.06 Å, 1 Mn at 2.09 Å
O ×4 at 0.1652 0.8614 0.6237; neighbours 1 Si at 1.63 Å, 2 Li at 1.90–1.94 Å, 1 Mn at 2.02 Å
O ×4 at 0.1942 0.8015 0.1114; neighbours 1 Si at 1.63 Å, 2 Li at 1.92–1.98 Å, 1 Mn at 2.03 Å
Volume 85.1 Å³ per formula unit, formation energy -2068 kJ/mol

---

Li2Mn3Si2O8
Space group P1 (No. 1), 45 atoms in the conventional cell
Cell: a = 5.013 Å, b = 8.879 Å, c = 13.230 Å, α = 107.34 °, β = 99.61 °, γ = 90.78 °
Li ×1 at 0.4587 0.4084 0.7964; neighbours 4 O at 1.96–2.18 Å
Li ×1 at 0.3804 0.6200 0.6827; neighbours 4 O at 1.93–2.09 Å
Li ×1 at 0.2671 0.5310 0.4749; neighbours 4 O at 2.03–2.09 Å
Li ×1 at 0.4865 0.1076 0.8566; neighbours 4 O at 1.93–2.17 Å
Li ×1 at 0.7264 0.3349 0.3572; neighbours 4 O at 1.93–2.32 Å
Li ×1 at 0.6608 0.2402 0.1085; neighbours 4 O at 2.10–2.21 Å
Mn ×1 at 0.0187 0.0155 0.9878; neighbours 4 O at 1.99–2.10 Å
Mn ×1 at 0.2642 0.2059 0.4944; neighbours 4 O at 2.06–2.11 Å
Mn ×1 at 0.2090 0.4472 0.1902; neighbours 4 O at 2.03–2.06 Å
Mn ×1 at 0.2841 0.8501 0.3485; neighbours 4 O at 2.01–2.06 Å
Mn ×1 at 0.9336 0.6057 0.8240; neighbours 4 O at 2.01–2.09 Å
Mn ×1 at 0.6075 0.5430 0.0396; neighbours 4 O at 2.02–2.11 Å
Mn ×1 at 0.6900 0.9298 0.1894; neighbours 4 O at 2.03–2.10 Å
Mn ×1 at 0.9247 0.1231 0.6954; neighbours 4 O at 2.02–2.07 Å
Mn ×1 at 0.8464 0.7091 0.5412; neighbours 4 O at 2.01–2.09 Å
Si ×1 at 0.0254 0.3350 0.9345; neighbours 4 O at 1.62–1.64 Å
Si ×1 at 0.4983 0.8032 0.9289; neighbours 4 O at 1.62–1.64 Å
Si ×1 at 0.1955 0.1444 0.2480; neighbours 4 O at 1.62–1.66 Å
Si ×1 at 0.3781 0.9221 0.6063; neighbours 4 O at 1.62–1.65 Å
Si ×1 at 0.8068 0.4015 0.5908; neighbours 4 O at 1.63 Å
Si ×1 at 0.7667 0.6284 0.2873; neighbours 4 O at 1.61–1.66 Å
O ×1 at 0.0355 0.5351 0.5929; neighbours 1 Si at 1.63 Å, 2 Li at 1.93–2.09 Å, 1 Mn at 2.05 Å
O ×1 at 0.9705 0.2440 0.5895; neighbours 1 Si at 1.63 Å, 2 Mn at 2.04–2.06 Å
O ×1 at 0.1758 0.2670 0.8320; neighbours 1 Si at 1.62 Å, 1 Mn at 2.07 Å, 2 Li at 2.08–2.17 Å
O ×1 at 0.0672 0.9116 0.6254; neighbours 1 Si at 1.63 Å, 2 Mn at 2.01–2.03 Å
O ×1 at 0.3761 0.9744 0.9413; neighbours 1 Si at 1.62 Å, 1 Li at 1.98 Å, 1 Mn at 1.99 Å
O ×1 at 0.0529 0.2213 0.3508; neighbours 1 Si at 1.62 Å, 1 Li at 1.93 Å, 1 Mn at 2.06 Å
O ×1 at 0.3327 0.6503 0.8360; neighbours 1 Si at 1.64 Å, 1 Mn at 2.01 Å, 2 Li at 2.02–2.18 Å
O ×1 at 0.3833 0.9870 0.5022; neighbours 1 Si at 1.65 Å, 2 Mn at 2.01–2.07 Å
O ×1 at 0.4065 0.2643 0.2227; neighbours 1 Si at 1.63 Å, 1 Mn at 2.03 Å, 2 Li at 2.10–2.12 Å
O ×1 at 0.4715 0.7399 0.5775; neighbours 1 Si at 1.64 Å, 1 Mn at 2.02 Å, 2 Li at 2.08 Å
O ×1 at 0.5573 0.0473 0.7115; neighbours 1 Si at 1.62 Å, 1 Li at 1.93 Å, 1 Mn at 2.02 Å
O ×1 at 0.3701 0.9976 0.2643; neighbours 1 Si at 1.63 Å, 2 Mn at 2.03 Å
O ×1 at 0.2678 0.4138 0.0372; neighbours 1 Si at 1.63 Å, 2 Mn at 2.03 Å
O ×1 at 0.4443 0.6385 0.2903; neighbours 1 Si at 1.63 Å, 2 Mn at 2.03 Å
O ×1 at 0.7972 0.8146 0.8979; neighbours 1 Si at 1.63 Å, 2 Mn at 2.01 Å
O ×1 at 0.5624 0.3706 0.4868; neighbours 1 Si at 1.63 Å, 2 Li at 1.97–2.09 Å, 1 Mn at 2.11 Å
O ×1 at 0.6637 0.4622 0.6966; neighbours 1 Si at 1.63 Å, 2 Li at 1.96–2.03 Å, 1 Mn at 2.05 Å
O ×1 at 0.8155 0.4684 0.9151; neighbours 1 Si at 1.64 Å, 2 Mn at 2.05–2.09 Å, 1 Li at 2.12 Å
O ×1 at 0.8367 0.2073 0.9616; neighbours 1 Si at 1.62 Å, 1 Mn at 2.03 Å, 2 Li at 2.05–2.21 Å
O ×1 at 0.5301 0.7672 0.0450; neighbours 1 Si at 1.64 Å, 2 Mn at 2.02–2.05 Å
O ×1 at 0.9275 0.5852 0.3898; neighbours 1 Si at 1.61 Å, 2 Li at 2.03–2.32 Å, 1 Mn at 2.09 Å
O ×1 at 0.8020 0.4870 0.1769; neighbours 1 Si at 1.66 Å, 2 Mn at 2.06–2.11 Å, 1 Li at 2.16 Å
O ×1 at 0.8814 0.7961 0.2798; neighbours 1 Si at 1.63 Å, 2 Mn at 2.06 Å
O ×1 at 0.9404 0.0813 0.1453; neighbours 1 Si at 1.66 Å, 2 Mn at 2.10 Å, 1 Li at 2.10 Å
Volume 184.3 Å³ per formula unit, formation energy -3751 kJ/mol

---

Li2Mn3Si3O10
Space group C2/c (No. 15), 72 atoms in the conventional cell
Cell: a = 15.777 Å, b = 4.827 Å, c = 10.464 Å, β = 92.94 °
Li ×8 at 0.4437 0.6937 0.0275; neighbours 4 O at 1.96–2.27 Å
Mn ×8 at 0.3501 0.7251 0.2942; neighbours 6 O at 2.09–2.39 Å
Mn ×4 at 0.2500 0.7500 0.0000; neighbours 6 O at 2.16–2.21 Å
Si ×8 at 0.3457 0.1828 0.1005; neighbours 4 O at 1.61–1.66 Å
Si ×4 at 0.5000 0.2958 0.2500; neighbours 4 O at 1.61–1.66 Å
O ×8 at 0.4604 0.4780 0.3611; neighbours 1 Si at 1.61 Å, 2 Li at 1.96–2.13 Å, 1 Mn at 2.19 Å
O ×8 at 0.4295 0.0712 0.1883; neighbours 2 Si at 1.66 Å, 1 Mn at 2.39 Å
O ×8 at 0.3470 0.5156 0.1050; neighbours 1 Si at 1.61 Å, 1 Li at 1.96 Å, 2 Mn at 2.16–2.22 Å
O ×8 at 0.3542 0.9595 0.4619; neighbours 1 Si at 1.62 Å, 2 Mn at 2.09–2.21 Å, 1 Li at 2.27 Å
O ×8 at 0.2661 0.0310 0.1637; neighbours 1 Si at 1.62 Å, 3 Mn at 2.12–2.37 Å
Volume 199.0 Å³ per formula unit, formation energy -4739 kJ/mol

---

Li5MnSi4O12
Space group P1 (No. 1), 132 atoms in the conventional cell
Cell: a = 11.754 Å, b = 12.141 Å, c = 12.381 Å, α = 109.18 °, β = 108.87 °, γ = 106.14 °
Li: neighbours 3 to 5 O at 1.84–2.45 Å
Mn: neighbours 5 to 6 O at 1.85–2.28 Å
Si: neighbours 4 O at 1.56–1.69 Å
O: neighbours 1 to 2 Si at 1.56–1.69 Å, 0 to 4 Li at 1.84–2.45 Å, 0 to 1 Mn at 1.85–2.28 Å
Volume 237.6 Å³ per formula unit, formation energy -5897 kJ/mol

---

Li2MnSiO4
Space group I-42m (No. 121), 16 atoms in the conventional cell
Cell: a = 4.465 Å, c = 8.251 Å
Li ×4 at 0.5000 0.0000 0.7500; neighbours 4 O at 1.95 Å
Mn ×2 at 0.5000 0.5000 0.0000; neighbours 4 O at 2.06 Å
Si ×2 at 0.5000 0.5000 0.5000; neighbours 4 O at 1.64 Å
O ×8 at 0.2891 0.2891 0.6153; neighbours 1 Si at 1.64 Å, 2 Li at 1.95 Å, 1 Mn at 2.06 Å
Volume 82.2 Å³ per formula unit, formation energy -2064 kJ/mol

---

Li5Mn17Si2O32
Space group P1 (No. 1), 56 atoms in the conventional cell
Cell: a = 8.162 Å, b = 8.172 Å, c = 8.557 Å, α = 90.19 °, β = 90.06 °, γ = 90.76 °
Li ×1 at 0.4985 0.4984 0.9980; neighbours 4 O at 1.91–2.06 Å
Li ×1 at 0.0068 0.5016 0.5016; neighbours 4 O at 1.95–2.10 Å
Li ×1 at 0.5021 0.9912 0.5001; neighbours 4 O at 1.98–2.12 Å
Li ×1 at 0.2451 0.7505 0.2420; neighbours 4 O at 1.97–2.00 Å
Li ×1 at 0.0034 0.9939 0.0007; neighbours 4 O at 1.92–2.04 Å
Mn ×1 at 0.6255 0.1259 0.8705; neighbours 6 O at 1.90–2.21 Å
Mn ×1 at 0.8870 0.3798 0.8630; neighbours 6 O at 1.92–2.19 Å
Mn ×1 at 0.2503 0.2505 0.7519; neighbours 4 O at 2.00–2.03 Å
Mn ×1 at 0.7464 0.7552 0.7583; neighbours 4 O at 1.98–2.04 Å
Mn ×1 at 0.3752 0.6337 0.6302; neighbours 6 O at 1.91–2.22 Å
Mn ×1 at 0.1267 0.8760 0.6319; neighbours 6 O at 1.90–2.21 Å
Mn ×1 at 0.6307 0.3771 0.6246; neighbours 6 O at 1.90–2.18 Å
Mn ×1 at 0.8742 0.1243 0.6259; neighbours 6 O at 1.88–1.96 Å
Mn ×1 at 0.6221 0.6283 0.3720; neighbours 6 O at 1.88–1.94 Å
Mn ×1 at 0.8715 0.8718 0.3736; neighbours 6 O at 1.89–2.21 Å
Mn ×1 at 0.3769 0.3763 0.3714; neighbours 6 O at 1.89–2.22 Å
Mn ×1 at 0.1277 0.1214 0.3719; neighbours 6 O at 1.90–2.16 Å
Mn ×1 at 0.7450 0.2517 0.2511; neighbours 4 O at 2.01–2.03 Å
Mn ×1 at 0.6169 0.8669 0.1218; neighbours 6 O at 1.88–2.17 Å
Mn ×1 at 0.8749 0.6229 0.1265; neighbours 6 O at 1.93–2.20 Å
Mn ×1 at 0.3695 0.1260 0.1215; neighbours 6 O at 1.86–1.96 Å
Mn ×1 at 0.1291 0.3762 0.1249; neighbours 6 O at 1.90–2.18 Å
Si ×1 at 0.3601 0.8694 0.8904; neighbours 6 O at 1.77–1.86 Å
Si ×1 at 0.1312 0.6320 0.8833; neighbours 6 O at 1.77–1.87 Å
O ×1 at 0.5827 0.8808 0.8912; neighbours 1 Si at 1.82 Å, 3 Mn at 2.00–2.04 Å
O ×1 at 0.1221 0.4149 0.8729; neighbours 1 Si at 1.78 Å, 3 Mn at 1.94–2.18 Å
O ×1 at 0.9101 0.6159 0.8715; neighbours 1 Si at 1.81 Å, 3 Mn at 1.94–2.20 Å
O ×1 at 0.6479 0.3659 0.8517; neighbours 3 Mn at 1.95–1.97 Å, 1 Li at 2.06 Å
O ×1 at 0.3583 0.0877 0.8958; neighbours 1 Si at 1.78 Å, 3 Mn at 1.96–2.21 Å
O ×1 at 0.1444 0.8481 0.8880; neighbours 2 Si at 1.77 Å, 1 Li at 1.92 Å, 1 Mn at 2.21 Å
O ×1 at 0.3513 0.6527 0.8879; neighbours 2 Si at 1.77–1.80 Å, 1 Li at 1.99 Å, 1 Mn at 2.22 Å
O ×1 at 0.8912 0.1454 0.8468; neighbours 3 Mn at 1.90–2.18 Å, 1 Li at 2.04 Å
O ×1 at 0.3603 0.8712 0.6731; neighbours 1 Si at 1.86 Å, 2 Mn at 1.94–1.98 Å, 1 Li at 2.12 Å
O ×1 at 0.8614 0.3531 0.6144; neighbours 3 Mn at 1.88–2.15 Å, 1 Li at 1.95 Å
O ×1 at 0.6447 0.1122 0.6498; neighbours 3 Mn at 1.89–2.18 Å, 1 Li at 1.98 Å
O ×1 at 0.8946 0.8933 0.6291; neighbours 4 Mn at 1.90–2.20 Å
O ×1 at 0.1410 0.6403 0.6656; neighbours 1 Si at 1.87 Å, 2 Mn at 1.94–1.95 Å, 1 Li at 2.10 Å
O ×1 at 0.3980 0.3965 0.6276; neighbours 4 Mn at 1.91–2.20 Å
O ×1 at 0.6064 0.6403 0.5981; neighbours 4 Mn at 1.91–2.17 Å
O ×1 at 0.1124 0.1126 0.6041; neighbours 4 Mn at 1.95–2.02 Å
O ×1 at 0.3893 0.6116 0.3753; neighbours 3 Mn at 1.90–2.19 Å, 1 Li at 2.00 Å
O ×1 at 0.8655 0.1055 0.4008; neighbours 4 Mn at 1.92–2.16 Å
O ×1 at 0.1071 0.8894 0.3780; neighbours 3 Mn at 1.90–2.18 Å, 1 Li at 1.98 Å
O ×1 at 0.3889 0.1394 0.3413; neighbours 3 Mn at 1.89–2.15 Å, 1 Li at 2.05 Å
O ×1 at 0.6132 0.3946 0.3965; neighbours 4 Mn at 1.92–2.02 Å
O ×1 at 0.8562 0.6406 0.3784; neighbours 3 Mn at 1.89–2.17 Å, 1 Li at 1.99 Å
O ×1 at 0.6310 0.8575 0.3522; neighbours 3 Mn at 1.88–1.98 Å, 1 Li at 1.98 Å
O ×1 at 0.1460 0.3556 0.3739; neighbours 3 Mn at 1.89–2.14 Å, 1 Li at 1.98 Å
O ×1 at 0.6407 0.6083 0.1523; neighbours 3 Mn at 1.89–2.14 Å, 1 Li at 1.96 Å
O ×1 at 0.1378 0.1356 0.1410; neighbours 3 Mn at 1.90–1.98 Å, 1 Li at 1.99 Å
O ×1 at 0.3596 0.3527 0.1137; neighbours 3 Mn at 1.86–2.22 Å, 1 Li at 1.91 Å
O ×1 at 0.1136 0.6159 0.0921; neighbours 1 Si at 1.80 Å, 2 Mn at 1.97 Å, 1 Li at 1.99 Å
O ×1 at 0.8464 0.8565 0.1164; neighbours 3 Mn at 1.88–2.21 Å, 1 Li at 1.96 Å
O ×1 at 0.6036 0.1300 0.0932; neighbours 4 Mn at 1.91–2.17 Å
O ×1 at 0.3806 0.8874 0.1019; neighbours 1 Si at 1.82 Å, 2 Mn at 1.94 Å, 1 Li at 1.97 Å
O ×1 at 0.8966 0.3874 0.1184; neighbours 4 Mn at 1.90–2.19 Å
Volume 570.7 Å³ per formula unit, formation energy -11852 kJ/mol

---

Li3Mn2Si2O8
Space group Pc (No. 7), 30 atoms in the conventional cell
Cell: a = 6.676 Å, b = 5.035 Å, c = 10.134 Å, β = 90.01 °
Li ×2 at 0.8881 0.4533 0.8416; neighbours 4 O at 1.85–2.07 Å
Li ×2 at 0.3729 0.9335 0.6655; neighbours 4 O at 1.90–2.07 Å
Li ×2 at 0.6287 0.5396 0.5760; neighbours 4 O at 1.92–2.16 Å
Mn ×2 at 0.3777 0.4450 0.8379; neighbours 4 O at 1.98–2.11 Å
Mn ×2 at 0.8891 0.9433 0.6664; neighbours 4 O at 1.85–1.92 Å
Si ×2 at 0.6302 0.9505 0.9112; neighbours 4 O at 1.60–1.66 Å
Si ×2 at 0.1349 0.4273 0.5833; neighbours 4 O at 1.59–1.66 Å
O ×2 at 0.1237 0.5412 0.9271; neighbours 1 Si at 1.59 Å, 1 Li at 1.85 Å, 1 Mn at 1.98 Å
O ×2 at 0.6421 0.6275 0.9063; neighbours 1 Si at 1.63 Å, 2 Li at 1.92–1.97 Å, 1 Mn at 2.11 Å
O ×2 at 0.8195 0.0832 0.8298; neighbours 1 Si at 1.65 Å, 1 Mn at 1.86 Å, 1 Li at 1.92 Å
O ×2 at 0.4278 0.0501 0.8435; neighbours 1 Si at 1.60 Å, 1 Li at 1.93 Å, 1 Mn at 2.02 Å
O ×2 at 0.9327 0.5674 0.6478; neighbours 1 Si at 1.66 Å, 1 Mn at 1.92 Å, 2 Li at 2.07–2.16 Å
O ×2 at 0.3438 0.5487 0.6422; neighbours 1 Si at 1.64 Å, 2 Li at 1.96–2.02 Å, 1 Mn at 2.06 Å
O ×2 at 0.1281 0.1147 0.6307; neighbours 1 Si at 1.65 Å, 1 Mn at 1.85 Å, 1 Li at 1.90 Å
O ×2 at 0.6444 0.9441 0.5661; neighbours 1 Si at 1.66 Å, 1 Mn at 1.92 Å, 2 Li at 2.04–2.07 Å
Volume 170.3 Å³ per formula unit, formation energy -3721 kJ/mol

---

Li2MnSi4O11
Space group I4 (No. 79), 72 atoms in the conventional cell
Cell: a = 10.224 Å, c = 7.680 Å
Li ×8 at 0.3811 0.6646 0.0027; neighbours 5 O at 2.00–2.45 Å
Mn ×2 at 0.0000 0.0000 0.7666; neighbours 6 O at 1.73–2.13 Å
Mn ×2 at 0.5000 0.5000 0.7546; neighbours 6 O at 1.80–2.02 Å
Si ×8 at 0.5239 0.8019 0.3065; neighbours 4 O at 1.60–1.63 Å
Si ×8 at 0.5239 0.8015 0.6928; neighbours 4 O at 1.60–1.63 Å
O ×2 at 0.5000 0.5000 0.4920; neighbours 2 Mn at 1.73–2.02 Å
O ×2 at 0.5000 0.5000 0.9892; neighbours 2 Mn at 1.80–2.13 Å, 4 Li at 2.08 Å
O ×8 at 0.5771 0.6679 0.2271; neighbours 1 Si at 1.60 Å, 1 Mn at 1.91 Å, 1 Li at 2.00 Å
O ×8 at 0.5797 0.6680 0.7714; neighbours 1 Si at 1.60 Å, 1 Mn at 1.91 Å, 1 Li at 2.04 Å
O ×8 at 0.4639 0.7892 0.4997; neighbours 2 Si at 1.61 Å
O ×8 at 0.4079 0.8578 0.1825; neighbours 2 Si at 1.62 Å, 1 Li at 2.43 Å
O ×8 at 0.4082 0.8576 0.8168; neighbours 2 Si at 1.62 Å, 1 Li at 2.45 Å
Volume 200.7 Å³ per formula unit, formation energy -4833 kJ/mol


# Li2MnSi4O11 polymorphs (±12 kJ/mol)

1) C2/c, 191.7 Å³ per formula unit, energy above the lowest 16.7 kJ/mol; a = 10.375 Å, b = 9.417 Å, c = 7.995 Å, β = 100.9 °
   Li: 3 to 4 O at 1.95–2.12 Å
   Mn: 6 O at 1.83–1.93 Å
   Si: 4 O at 1.59–1.64 Å
   O: 1 to 2 Si at 1.59–1.64 Å, 0 to 1 Mn at 1.83–1.93 Å, 0 to 2 Li at 1.95–2.12 Å

2) I4, 200.7 Å³ per formula unit, energy above the lowest 0.0 kJ/mol; a = 10.224 Å, c = 7.680 Å
   Li: 5 O at 2.00–2.45 Å
   Mn: 6 O at 1.73–2.13 Å
   Si: 4 O at 1.60–1.63 Å
   O: 0 to 2 Mn at 1.73–2.13 Å, 0 to 4 Li at 2.00–2.45 Å, 0 to 2 Si at 1.60–1.63 Å


# Mg6MnSiO8 polymorphs (±10 kJ/mol)

A) Cm, 157.2 Å³ per formula unit, relative energy 0.0 kJ/mol; a = 5.979 Å, b = 6.200 Å, c = 8.480 Å, β = 90.0 °
   Mg: 6 O at 1.99–2.25 Å
   Mn: 6 O at 2.10–2.38 Å
   Si: 3 O at 1.67–2.01 Å
   O: 2 to 6 Mg at 1.99–2.25 Å, 0 to 2 Mn at 2.10–2.38 Å, 0 to 1 Si at 1.67–2.01 Å

B) Cm, 157.9 Å³ per formula unit, relative energy 36.1 kJ/mol; a = 6.035 Å, b = 6.228 Å, c = 8.401 Å, β = 90.0 °
   Mg: 6 O at 2.08–2.42 Å
   Mn: 6 O at 2.07–2.17 Å
   Si: 3 O at 1.68–2.01 Å
   O: 0 to 1 Si at 1.68–2.01 Å, 0 to 2 Mn at 2.07–2.17 Å, 4 to 6 Mg at 2.08–2.42 Å